Relaxed crystal structure (calculated, ±0.7 kcal/mol per atom)

### NiV2P3O12
Space group R-3 (No. 148), 108 atoms in the conventional cell
Cell: a = 8.468 Å, c = 20.225 Å
V ×6 at 0.6667 0.3333 0.4736; neighbours 6 O at 1.93–2.02 Å
V ×6 at 0.6667 0.3333 0.6897; neighbours 6 O at 1.84–1.98 Å
Ni ×3 at 0.3333 0.6667 0.6667; neighbours 6 O at 2.10 Å
Ni ×3 at 0.6667 0.3333 0.8333; neighbours 6 O at 2.13 Å
P ×18 at 0.2944 0.2935 0.7500; neighbours 4 O at 1.50–1.55 Å
O ×18 at 0.4709 0.1490 0.6455; neighbours 1 P at 1.54 Å, 1 V at 1.84 Å
O ×18 at 0.3138 0.4818 0.7396; neighbours 1 P at 1.53 Å, 1 V at 2.02 Å, 1 Ni at 2.10 Å
O ×18 at 0.1955 0.1979 0.8118; neighbours 1 P at 1.50 Å, 1 V at 1.93 Å
O ×18 at 0.4878 0.3177 0.7560; neighbours 1 P at 1.55 Å, 1 V at 1.98 Å, 1 Ni at 2.13 Å
Volume 209.4 Å³ per formula unit, formation energy -996 kcal/mol
Same arrangement of atoms: LiFe2P3O12, LiCo2S3O12, MgTi2P3O12, ZnTi2P3O12